## Polymorphs of Mg14MnAl (computed, ±2 kcal/mol)

a) P-6m2, 345.7 Å³ per formula unit, energy above the lowest 0.7 kcal/mol
   Mg: 10 to 12 Mg at 3.08–3.20 Å, 0 to 2 Al at 3.10–3.14 Å, 0 to 2 Mn at 3.09–3.14 Å
   Mn: 12 Mg at 3.09–3.14 Å
   Al: 12 Mg at 3.10–3.14 Å

b) Amm2, 345.6 Å³ per formula unit, energy above the lowest 0.0 kcal/mol
   Mg: 8 to 12 Mg at 3.07–3.21 Å, 0 to 2 Mn at 3.03–3.18 Å, 0 to 2 Al at 3.04–3.16 Å
   Mn: 10 Mg at 3.03–3.18 Å, 2 Al at 3.12 Å
   Al: 10 Mg at 3.04–3.16 Å, 2 Mn at 3.12 Å

* * *

## R3MnAlS7, R = La, Ce, Pr, Nd, Sm, Gd and Dy, space group P6_3 (No. 173) (±0.7 kcal/mol per atom)

{"compound": "La3MnAlS7", "a (Å)": "10.211", "c (Å)": "5.980", "volume per formula unit (Å³)": "270.0", "formation energy from the elements (kcal/mol)": "-572"}
{"compound": "Ce3MnAlS7", "a (Å)": "10.079", "c (Å)": "5.975", "volume per formula unit (Å³)": "262.8", "formation energy from the elements (kcal/mol)": "-565"}
{"compound": "Pr3MnAlS7", "a (Å)": "9.997", "c (Å)": "5.980", "volume per formula unit (Å³)": "258.8", "formation energy from the elements (kcal/mol)": "-556"}
{"compound": "Nd3MnAlS7", "a (Å)": "9.914", "c (Å)": "6.026", "volume per formula unit (Å³)": "256.4", "formation energy from the elements (kcal/mol)": "-555"}
{"compound": "Sm3MnAlS7", "a (Å)": "9.806", "c (Å)": "6.061", "volume per formula unit (Å³)": "252.4", "formation energy from the elements (kcal/mol)": "-548"}
{"compound": "Gd3MnAlS7", "a (Å)": "9.684", "c (Å)": "6.101", "volume per formula unit (Å³)": "247.7", "formation energy from the elements (kcal/mol)": "-545"}
{"compound": "Dy3MnAlS7", "a (Å)": "9.632", "c (Å)": "6.092", "volume per formula unit (Å³)": "244.7", "formation energy from the elements (kcal/mol)": "-548"}

* * *

## Polymorphs of Mg6MnAlO8 (±2 kcal/mol)

A) Amm2, 152.1 Å³ per formula unit, relative energy 1.7 kcal/mol; a = 8.499 Å, b = 5.982 Å, c = 5.985 Å
   Mg: 6 O at 2.10–2.17 Å
   Mn: 6 O at 2.12–2.45 Å
   Al: 6 O at 1.81–2.32 Å
   O: 0 to 2 Al at 1.81–2.32 Å, 4 to 6 Mg at 2.10–2.17 Å, 0 to 2 Mn at 2.12–2.45 Å
B) Amm2, 153.2 Å³ per formula unit, relative energy 0.0 kcal/mol; a = 8.317 Å, b = 6.211 Å, c = 5.930 Å
   Mg: 6 O at 2.02–2.17 Å
   Mn: 6 O at 2.04–2.41 Å
   Al: 4 O at 1.78–2.05 Å
   O: 0 to 1 Al at 1.78–2.05 Å, 2 to 6 Mg at 2.02–2.17 Å, 0 to 2 Mn at 2.04–2.41 Å